Crystal structures (calculated, from a machine-learned potential, ±0.07 eV/atom)

### PuRh3B2
Space group P6/mmm (No. 191), 6 atoms in the conventional cell
Cell: a = 5.525 Å, c = 2.952 Å
Pu ×1 at 0.0000 0.0000 0.5000; neighbours 2 Pu at 2.95 Å, 12 Rh at 3.13 Å, 6 B at 3.19 Å
B ×2 at 0.6667 0.3333 0.5000; neighbours 6 Rh at 2.17 Å, 3 Pu at 3.19 Å
Rh ×3 at 0.0000 0.5000 0.0000; neighbours 4 B at 2.17 Å, 6 Rh at 2.76–2.95 Å, 4 Pu at 3.13 Å
Volume 78.0 Å³ per formula unit, formation energy -0.632 eV/atom
Same arrangement of atoms: NdIr3B2, SmIr3B2, CaRh3B2, TbIr3B2

### PuRuB4
Space group Pbam (No. 55), 24 atoms in the conventional cell
Cell: a = 5.958 Å, b = 11.539 Å, c = 3.528 Å
Pu ×4 at 0.6279 0.3500 0.5000; neighbours 14 B at 2.63–2.76 Å, 4 Ru at 2.98–3.12 Å, 5 Pu at 3.53–3.78 Å
B ×4 at 0.7870 0.1862 0.0000; neighbours 3 B at 1.80–1.87 Å, 2 Ru at 2.25 Å, 4 Pu at 2.72–2.75 Å
B ×4 at 0.8642 0.0314 0.0000; neighbours 3 B at 1.75–1.84 Å, 2 Ru at 2.33 Å, 4 Pu at 2.73 Å
B ×4 at 0.8869 0.4536 0.0000; neighbours 3 B at 1.72–1.75 Å, 4 Ru at 2.37 Å, 2 Pu at 2.63 Å
B ×4 at 0.9739 0.3085 0.0000; neighbours 3 B at 1.75–1.87 Å, 2 Ru at 2.32 Å, 4 Pu at 2.70–2.76 Å
Ru ×4 at 0.6383 0.0920 0.5000; neighbours 10 B at 2.25–2.38 Å, 3 Ru at 2.69–3.53 Å, 4 Pu at 2.98–3.12 Å
Volume 60.6 Å³ per formula unit, formation energy -0.601 eV/atom